# Relaxed crystal structures (computed, ±1.2 kcal/mol per atom)

MoH2C2O4
Space group P2_1/c (No. 14), 36 atoms in the conventional cell
Cell: a = 5.516 Å, b = 10.986 Å, c = 7.906 Å, β = 110.95 °
Mo ×4; neighbours 1 Mo at 2.08 Å, 5 O at 2.10–2.67 Å
H ×4; neighbours 1 C at 1.09 Å
H ×4; neighbours 1 C at 1.09 Å
C ×4; neighbours 1 H at 1.09 Å, 2 O at 1.26 Å
C ×4; neighbours 1 H at 1.09 Å, 2 O at 1.26 Å
O ×4; neighbours 1 C at 1.26 Å, 1 Mo at 2.10 Å
O ×4; neighbours 1 C at 1.27 Å, 1 Mo at 2.11 Å
O ×4; neighbours 1 C at 1.27 Å, 2 Mo at 2.13–2.67 Å
O ×4; neighbours 1 C at 1.26 Å, 1 Mo at 2.10 Å
Volume 111.9 Å³ per formula unit, formation energy -218 kcal/mol

Rb2Mo2H4C4O15
Space group P2_1/c (No. 14), 54 atoms in the conventional cell
Cell: a = 7.550 Å, b = 14.280 Å, c = 6.690 Å, β = 93.86 °
Rb ×4; neighbours 10 O at 2.81–3.33 Å
Mo ×4; neighbours 6 O at 1.70–2.26 Å
H ×4; neighbours 1 O at 0.98 Å
H ×4; neighbours 1 O at 0.98 Å
C ×4; neighbours 2 O at 1.23–1.28 Å, 1 C at 1.55 Å
C ×4; neighbours 2 O at 1.22–1.30 Å, 1 C at 1.55 Å
O ×4; neighbours 1 Mo at 1.71 Å, 2 Rb at 2.81–3.01 Å
O ×4; neighbours 1 Mo at 1.70 Å, 2 Rb at 2.86–3.32 Å
O ×4; neighbours 1 C at 1.22 Å, 2 Rb at 2.93–2.96 Å
O ×4; neighbours 1 C at 1.23 Å, 1 Rb at 2.91 Å
O ×4; neighbours 2 H at 0.98 Å, 1 Mo at 2.26 Å, 1 Rb at 3.19 Å
O ×4; neighbours 1 C at 1.28 Å, 1 Mo at 2.17 Å, 1 Rb at 2.94 Å
O ×4; neighbours 1 C at 1.30 Å, 1 Mo at 2.09 Å
O ×2; neighbours 2 Mo at 1.88 Å, 2 Rb at 3.33 Å
Volume 359.8 Å³ per formula unit, formation energy -993 kcal/mol

Sn2MoH12C4O5
Space group P2_1/c (No. 14), 96 atoms in the conventional cell
Cell: a = 8.125 Å, b = 11.248 Å, c = 14.438 Å, β = 123.71 °
Sn ×4; neighbours 4 O at 2.03–2.73 Å, 2 C at 2.10 Å
Sn ×4; neighbours 3 O at 2.04–2.27 Å, 2 C at 2.11 Å
Mo ×4; neighbours 4 O at 1.72–1.83 Å
H ×4; neighbours 1 C at 1.09 Å
H ×4; neighbours 1 C at 1.09 Å
H ×4; neighbours 1 C at 1.09 Å
H ×4; neighbours 1 C at 1.09 Å
H ×4; neighbours 1 C at 1.09 Å
H ×4; neighbours 1 C at 1.09 Å
H ×4; neighbours 1 C at 1.09 Å
H ×4; neighbours 1 C at 1.09 Å
H ×4; neighbours 1 C at 1.09 Å
H ×4; neighbours 1 C at 1.09 Å
H ×4; neighbours 1 C at 1.09 Å
H ×4; neighbours 1 C at 1.09 Å
C ×4; neighbours 3 H at 1.09 Å, 1 Sn at 2.10 Å
C ×4; neighbours 3 H at 1.09 Å, 1 Sn at 2.10 Å
C ×4; neighbours 3 H at 1.09 Å, 1 Sn at 2.11 Å
C ×4; neighbours 3 H at 1.09 Å, 1 Sn at 2.11 Å
O ×4; neighbours 1 Mo at 1.80 Å, 1 Sn at 2.10 Å
O ×4; neighbours 1 Mo at 1.83 Å, 2 Sn at 2.27–2.36 Å
O ×4; neighbours 1 Mo at 1.73 Å, 1 Sn at 2.73 Å
O ×4; neighbours 3 Sn at 2.03–2.10 Å
O ×4; neighbours 1 Mo at 1.72 Å
Volume 274.4 Å³ per formula unit, formation energy -361 kcal/mol

C2HN3
Space group P-1 (No. 2), 72 atoms in the conventional cell
Cell: a = 4.420 Å, b = 8.923 Å, c = 16.596 Å, α = 90.18 °, β = 90.18 °, γ = 90.95 °
H ×2; neighbours 1 N at 1.02 Å
H ×2; neighbours 1 N at 1.02 Å
H ×2; neighbours 1 N at 1.02 Å
H ×2; neighbours 1 N at 1.01 Å
H ×2; neighbours 1 N at 1.02 Å
H ×2; neighbours 1 N at 1.02 Å
C ×2; neighbours 3 N at 1.33–1.38 Å
C ×2; neighbours 3 N at 1.32–1.40 Å
C ×2; neighbours 3 N at 1.32–1.38 Å
C ×2; neighbours 3 N at 1.30–1.39 Å
C ×2; neighbours 3 N at 1.32–1.37 Å
C ×2; neighbours 3 N at 1.33–1.38 Å
C ×2; neighbours 3 N at 1.32–1.40 Å
C ×2; neighbours 3 N at 1.32–1.37 Å
C ×2; neighbours 3 N at 1.30–1.39 Å
C ×2; neighbours 3 N at 1.31–1.36 Å
C ×2; neighbours 3 N at 1.32–1.38 Å
C ×2; neighbours 3 N at 1.31–1.36 Å
N ×2; neighbours 2 C at 1.32 Å
N ×2; neighbours 2 C at 1.33 Å
N ×2; neighbours 3 C at 1.38–1.40 Å
N ×2; neighbours 2 C at 1.32–1.34 Å
N ×2; neighbours 2 C at 1.30–1.36 Å
N ×2; neighbours 2 C at 1.32–1.34 Å
N ×2; neighbours 1 H at 1.02 Å, 2 C at 1.37 Å
N ×2; neighbours 2 C at 1.32 Å
N ×2; neighbours 2 C at 1.33 Å
N ×2; neighbours 2 C at 1.32–1.36 Å
N ×2; neighbours 3 C at 1.38–1.40 Å
N ×2; neighbours 2 C at 1.32–1.34 Å
N ×2; neighbours 1 H at 1.02 Å, 2 C at 1.37 Å
N ×2; neighbours 2 C at 1.32–1.34 Å
N ×2; neighbours 2 C at 1.30–1.36 Å
N ×2; neighbours 2 H at 1.02 Å, 1 C at 1.31 Å
N ×2; neighbours 2 C at 1.32–1.36 Å
N ×2; neighbours 2 H at 1.01 Å, 1 C at 1.31 Å
Volume 54.5 Å³ per formula unit, formation energy 13 kcal/mol

C6H9N11
Space group C2/c (No. 15), 312 atoms in the conventional cell
Cell: a = 18.104 Å, b = 10.864 Å, c = 13.661 Å, β = 96.37 °
H ×8; neighbours 1 N at 1.02 Å
H ×8; neighbours 1 N at 1.01 Å
H ×8; neighbours 1 N at 1.02 Å
H ×8; neighbours 1 N at 1.01 Å
H ×8; neighbours 1 N at 1.02 Å
H ×8; neighbours 1 N at 1.02 Å
H ×8; neighbours 1 N at 1.01 Å
H ×8; neighbours 1 N at 1.02 Å
H ×8; neighbours 1 N at 1.02 Å
H ×8; neighbours 1 N at 1.01 Å
H ×8; neighbours 1 N at 1.01 Å
H ×8; neighbours 1 N at 1.00 Å
H ×4; neighbours 1 N at 1.01 Å
H ×8; neighbours 1 N at 1.02 Å
C ×8; neighbours 3 N at 1.34 Å
C ×8; neighbours 3 N at 1.33–1.35 Å
C ×8; neighbours 3 N at 1.33–1.35 Å
C ×8; neighbours 3 N at 1.34 Å
C ×8; neighbours 3 N at 1.33 Å
C ×8; neighbours 3 N at 1.32–1.38 Å
C ×8; neighbours 3 N at 1.32–1.37 Å
C ×8; neighbours 3 N at 1.33–1.35 Å
C ×8; neighbours 3 N at 1.33–1.38 Å
N ×8; neighbours 2 H at 1.01 Å, 1 C at 1.35 Å
N ×8; neighbours 2 H at 1.02 Å, 1 C at 1.33 Å
N ×8; neighbours 2 C at 1.34 Å
N ×8; neighbours 2 C at 1.33–1.35 Å
N ×8; neighbours 2 C at 1.34 Å
N ×8; neighbours 2 C at 1.34 Å
N ×8; neighbours 2 H at 1.01 Å, 1 C at 1.33 Å
N ×8; neighbours 1 H at 1.02 Å, 2 C at 1.37 Å
N ×8; neighbours 2 C at 1.34 Å
N ×8; neighbours 2 H at 1.00 Å, 1 C at 1.33 Å
N ×4; neighbours 1 H at 1.01 Å, 2 C at 1.38 Å
N ×8; neighbours 2 C at 1.33–1.35 Å
N ×8; neighbours 2 C at 1.32–1.35 Å
N ×8; neighbours 2 H at 1.01 Å, 1 C at 1.35 Å
N ×8; neighbours 2 C at 1.34 Å
N ×8; neighbours 2 C at 1.32–1.35 Å
N ×8; neighbours 2 H at 1.01 Å, 1 C at 1.35 Å
Volume 222.5 Å³ per formula unit, formation energy -43 kcal/mol

C2HN3
Space group Cmc2_1 (No. 36), 24 atoms in the conventional cell
Cell: a = 7.594 Å, b = 4.467 Å, c = 4.021 Å
H ×4; neighbours 1 N at 1.02 Å
C ×8; neighbours 4 N at 1.44–1.47 Å
N ×8; neighbours 3 C at 1.46 Å
N ×4; neighbours 1 H at 1.02 Å, 2 C at 1.44 Å
Volume 34.1 Å³ per formula unit, formation energy 39 kcal/mol

CHN
Space group Imm2 (No. 44), 6 atoms in the conventional cell
Cell: a = 4.010 Å, b = 4.677 Å, c = 4.311 Å
H ×2; neighbours 1 C at 1.08 Å
C ×2; neighbours 1 H at 1.08 Å, 1 N at 1.15 Å
N ×2; neighbours 1 C at 1.15 Å
Volume 40.4 Å³ per formula unit, formation energy 20 kcal/mol

CH2N2
Space group P2_1/c (No. 14), 40 atoms in the conventional cell
Cell: a = 3.691 Å, b = 12.282 Å, c = 9.121 Å, β = 91.87 °
H ×4; neighbours 1 N at 1.03 Å
H ×4; neighbours 1 N at 1.02 Å
H ×4; neighbours 1 N at 1.03 Å
H ×4; neighbours 1 N at 1.03 Å
C ×4; neighbours 2 N at 1.17–1.30 Å
C ×4; neighbours 2 N at 1.17–1.31 Å
N ×4; neighbours 4 H at 1.02 Å
N ×4; neighbours 1 C at 1.17 Å
N ×4; neighbours 2 C at 1.30 Å
N ×4; neighbours 1 C at 1.17 Å
Volume 51.7 Å³ per formula unit, formation energy 3 kcal/mol